## Relaxed crystal structures (computed, machine-learned potential, ±0.05 eV/atom)

PrMo2Si2C
Space group P4/mmm (No. 123), 6 atoms in the conventional cell
Cell: a = 4.199 Å, c = 5.399 Å
Pr ×1 at 0.0000 0.0000 0.5000; neighbours 2 C at 2.70 Å, 8 Si at 3.20 Å, 8 Mo at 3.42 Å, 4 Pr at 4.20 Å
Si ×2 at 0.5000 0.5000 0.7210; neighbours 1 Si at 2.39 Å, 4 Mo at 2.58 Å, 4 Pr at 3.20 Å
Mo ×2 at 0.5000 0.0000 0.0000; neighbours 2 C at 2.10 Å, 4 Si at 2.58 Å, 4 Mo at 2.97 Å, 4 Pr at 3.42 Å
C ×1 at 0.0000 0.0000 0.0000; neighbours 4 Mo at 2.10 Å, 2 Pr at 2.70 Å
Volume 95.2 Å³ per formula unit, formation energy -0.510 eV/atom

CoH14C10N8O2
Space group C2/m (No. 12), 70 atoms in the conventional cell
Cell: a = 13.094 Å, b = 7.341 Å, c = 8.037 Å, β = 112.37 °
Co ×2 at 0.0000 0.0000 0.5000; neighbours 2 O at 2.08 Å, 4 N at 2.11 Å
H ×8 at 0.8821 0.6210 0.1960; neighbours 1 C at 1.09 Å
H ×4 at 0.7331 0.5000 0.7740; neighbours 1 C at 1.09 Å
H ×4 at 0.7234 0.5000 0.2822; neighbours 1 C at 1.08 Å
H ×8 at 0.6152 0.6198 0.1142; neighbours 1 C at 1.09 Å
H ×4 at 0.8863 0.5000 0.0072; neighbours 1 C at 1.09 Å
C ×8 at 0.6171 0.1521 0.4189; neighbours 2 N at 1.17–1.31 Å
C ×4 at 0.6808 0.5000 0.8524; neighbours 1 H at 1.09 Å, 1 O at 1.25 Å, 1 N at 1.32 Å
C ×4 at 0.6681 0.5000 0.1417; neighbours 3 H at 1.08 Å, 1 N at 1.46 Å
C ×4 at 0.8531 0.5000 0.1125; neighbours 3 H at 1.09 Å, 1 N at 1.46 Å
N ×8 at 0.6064 0.2941 0.4756; neighbours 1 C at 1.17 Å, 1 Co at 2.11 Å
N ×4 at 0.6311 0.0000 0.3461; neighbours 2 C at 1.31 Å
N ×4 at 0.7331 0.5000 0.0293; neighbours 3 C at 1.32–1.46 Å
O ×4 at 0.5779 0.5000 0.7792; neighbours 1 C at 1.25 Å, 1 Co at 2.08 Å
Volume 357.2 Å³ per formula unit, formation energy -0.093 eV/atom

Na2TlCuBr6
Space group Fm-3m (No. 225), 40 atoms in the conventional cell
Cell: a = 10.581 Å
Na ×8 at 0.2500 0.2500 0.2500
Tl ×4 at 0.5000 0.5000 0.5000; neighbours 6 Br at 2.72 Å
Cu ×4 at 0.0000 0.0000 0.0000; neighbours 6 Br at 2.57 Å
Br ×24 at 0.2571 0.0000 0.5000; neighbours 1 Cu at 2.57 Å, 1 Tl at 2.72 Å
Volume 296.1 Å³ per formula unit, formation energy -0.883 eV/atom

NiNd2O4
Space group I4/mmm (No. 139), 14 atoms in the conventional cell
Cell: a = 3.877 Å, c = 12.108 Å
Nd ×4 at 0.0000 0.0000 0.6474; neighbours 8 O at 2.30–2.64 Å
Ni ×2 at 0.5000 0.5000 0.5000; neighbours 4 O at 1.94 Å
O ×4 at 0.0000 0.5000 0.5000; neighbours 2 Ni at 1.94 Å, 4 Nd at 2.64 Å
O ×4 at 0.0000 0.5000 0.7500; neighbours 4 Nd at 2.30 Å
Volume 91.0 Å³ per formula unit, formation energy -3.004 eV/atom

MgPr2Ti2S2O5
Space group Immm (No. 71), 24 atoms in the conventional cell
Cell: a = 3.917 Å, b = 4.064 Å, c = 22.560 Å
Pr ×4 at 0.0000 0.0000 0.1657; neighbours 4 O at 2.48–2.62 Å, 5 S at 2.94 Å
Mg ×2 at 0.5000 0.0000 0.0000; neighbours 4 O at 2.00–2.03 Å
Ti ×4 at 0.5000 0.5000 0.0894; neighbours 5 O at 1.98–2.03 Å, 1 S at 2.58 Å
S ×4 at 0.0000 0.0000 0.2963; neighbours 1 Ti at 2.58 Å, 5 Pr at 2.94 Å
O ×4 at 0.5000 0.0000 0.0888; neighbours 1 Mg at 2.00 Å, 2 Ti at 2.03 Å, 2 Pr at 2.62 Å
O ×2 at 0.5000 0.5000 0.0000; neighbours 2 Ti at 2.02 Å, 2 Mg at 2.03 Å
O ×4 at 0.5000 0.0000 0.3976; neighbours 2 Ti at 1.98 Å, 2 Pr at 2.48 Å
Volume 179.6 Å³ per formula unit, formation energy -2.959 eV/atom

Na4Al3Si3NO14
Space group P2 (No. 3), 50 atoms in the conventional cell
Cell: a = 8.782 Å, b = 8.900 Å, c = 8.937 Å, β = 90.40 °
Na ×2 at 0.8176 0.8168 0.1900; neighbours 5 O at 2.29–3.02 Å
Na ×2 at 0.6722 0.6855 0.6806; neighbours 5 O at 2.31–3.03 Å
Na ×2 at 0.6824 0.3170 0.3103; neighbours 5 O at 2.29–3.01 Å
Na ×2 at 0.8273 0.1852 0.8197; neighbours 5 O at 2.31–3.03 Å
Al ×2 at 0.4993 0.0036 0.2492; neighbours 4 O at 1.74 Å
Al ×1 at 0.0000 0.7521 0.5000; neighbours 4 O at 1.74 Å
Al ×2 at 0.2497 0.5036 0.0011; neighbours 4 O at 1.74 Å
Al ×1 at 0.0000 0.2542 0.5000; neighbours 4 O at 1.74 Å
Si ×2 at 0.7496 0.0033 0.5020; neighbours 4 O at 1.62 Å
Si ×1 at 0.5000 0.7550 0.0000; neighbours 4 O at 1.62 Å
Si ×2 at 0.9982 0.5033 0.7491; neighbours 4 O at 1.62 Å
Si ×1 at 0.5000 0.2525 0.0000; neighbours 4 O at 1.62 Å
N ×1 at 0.0000 0.9584 0.0000; neighbours 2 O at 1.26 Å
N ×1 at 0.5000 0.4587 0.5000; neighbours 2 O at 1.26 Å
O ×2 at 0.6518 0.9414 0.6424; neighbours 1 Si at 1.62 Å, 1 Al at 1.74 Å, 1 Na at 2.31 Å
O ×2 at 0.8488 0.8633 0.4407; neighbours 1 Si at 1.62 Å, 1 Al at 1.74 Å, 1 Na at 2.29 Å
O ×2 at 0.5623 0.8556 0.1385; neighbours 1 Si at 1.62 Å, 1 Al at 1.74 Å, 2 Na at 2.31–3.03 Å
O ×2 at 0.6401 0.6547 0.9386; neighbours 1 Si at 1.62 Å, 1 Al at 1.74 Å, 1 Na at 2.34 Å
O ×2 at 0.9364 0.6423 0.6484; neighbours 1 Si at 1.62 Å, 1 Al at 1.74 Å, 2 Na at 2.37–3.02 Å
O ×2 at 0.8635 0.5646 0.1471; neighbours 1 Si at 1.62 Å, 1 Al at 1.74 Å, 1 Na at 2.31 Å
O ×2 at 0.5512 0.5341 0.3926; neighbours 1 N at 1.26 Å, 2 Na at 2.37–2.46 Å
O ×2 at 0.8571 0.4415 0.8472; neighbours 1 Si at 1.62 Å, 1 Al at 1.74 Å, 1 Na at 2.31 Å
O ×2 at 0.9385 0.3653 0.3510; neighbours 1 Si at 1.62 Å, 1 Al at 1.74 Å, 2 Na at 2.32–3.03 Å
O ×2 at 0.6411 0.3530 0.0597; neighbours 1 Si at 1.62 Å, 1 Al at 1.74 Å, 1 Na at 2.29 Å
O ×2 at 0.4376 0.1527 0.1384; neighbours 1 Si at 1.62 Å, 1 Al at 1.74 Å, 2 Na at 2.38–3.01 Å
O ×2 at 0.8504 0.1434 0.5625; neighbours 1 Si at 1.62 Å, 1 Al at 1.74 Å, 1 Na at 2.34 Å
O ×2 at 0.6466 0.0649 0.3642; neighbours 1 Si at 1.62 Å, 1 Al at 1.74 Å, 1 Na at 2.32 Å
O ×2 at 0.0515 0.0338 0.8928; neighbours 1 N at 1.26 Å, 2 Na at 2.37–2.47 Å
Volume 349.3 Å³ per formula unit, formation energy -2.792 eV/atom

Co3TeO8
Space group P6_3mc (No. 186), 24 atoms in the conventional cell
Cell: a = 5.609 Å, c = 8.872 Å
Co ×6 at 0.8299 0.6598 0.7154; neighbours 6 O at 1.84–1.94 Å
Te ×2 at 0.6667 0.3333 0.9927; neighbours 6 O at 1.89–2.00 Å
O ×6 at 0.8374 0.6747 0.0954; neighbours 1 Te at 1.89 Å, 2 Co at 1.94 Å
O ×6 at 0.5160 0.4840 0.8394; neighbours 2 Co at 1.88 Å, 1 Te at 2.00 Å
O ×2 at 0.6667 0.3333 0.6086; neighbours 3 Co at 1.85 Å
O ×2 at 0.0000 0.0000 0.8060; neighbours 3 Co at 1.84 Å
Volume 120.9 Å³ per formula unit, formation energy -1.103 eV/atom

LaPdIn
Space group P-62m (No. 189), 9 atoms in the conventional cell
Cell: a = 7.711 Å, c = 4.090 Å
La ×3 at 0.4153 0.4153 0.0000; neighbours 5 Pd at 3.09–3.20 Å, 6 In at 3.32–3.46 Å, 6 La at 4.02–4.09 Å
In ×3 at 0.2452 0.0000 0.5000; neighbours 4 Pd at 2.79–2.97 Å, 2 In at 3.28 Å, 6 La at 3.32–3.46 Å
Pd ×2 at 0.3333 0.6667 0.5000; neighbours 3 In at 2.97 Å, 6 La at 3.09 Å
Pd ×1 at 0.0000 0.0000 0.0000; neighbours 6 In at 2.79 Å, 3 La at 3.20 Å
Volume 70.2 Å³ per formula unit, formation energy -0.891 eV/atom